Crystal structures (computed, from a machine-learned potential, ±0.05 eV/atom)

LuH24C4N4Cl7
Space group Pba2 (No. 32), 80 atoms in the conventional cell
Cell: a = 9.938 Å, b = 12.511 Å, c = 7.529 Å
Lu ×2 at 0.0000 0.0000 0.0122
H ×4 at 0.3564 0.5635 0.6376
H ×4 at 0.6199 0.2023 0.1711
H ×4 at 0.1177 0.4375 0.1301
H ×4 at 0.9654 0.3615 0.1110
H ×4 at 0.7158 0.7815 0.5664
H ×4 at 0.8500 0.9769 0.4292
H ×4 at 0.4362 0.8963 0.8198
H ×4 at 0.2911 0.0321 0.5483
H ×4 at 0.2316 0.6807 0.3395
H ×4 at 0.0649 0.2670 0.8678
H ×4 at 0.7060 0.1627 0.8806
H ×4 at 0.1222 0.2191 0.4628
C ×4 at 0.4257 0.8607 0.0929
C ×4 at 0.7804 0.8200 0.4694
N ×4 at 0.1991 0.0675 0.5239
N ×4 at 0.6042 0.1609 0.9030
Cl ×4 at 0.9198 0.1337 0.7643
Cl ×2 at 0.5000 0.0000 0.5994
Cl ×4 at 0.2733 0.5972 0.9747
Cl ×4 at 0.0910 0.8785 0.2545
Volume 468.0 Å³ per formula unit, formation energy -0.680 eV/atom

---

MgH24C6N12Cl2O12
Space group P2_1/c (No. 14), 114 atoms in the conventional cell
Cell: a = 10.207 Å, b = 7.285 Å, c = 15.653 Å, β = 117.10 °
Mg ×2 at 0.0000 0.5000 0.5000
H ×4 at 0.3357 0.8150 0.7476
H ×4 at 0.2642 0.6192 0.6781
H ×4 at 0.2287 0.0997 0.6835
H ×4 at 0.0716 0.1044 0.5724
H ×4 at 0.3122 0.1148 0.4649
H ×4 at 0.1397 0.1698 0.4556
H ×4 at 0.5022 0.3080 0.5455
H ×4 at 0.4873 0.4864 0.6137
H ×4 at 0.7709 0.1663 0.6397
H ×4 at 0.7603 0.2881 0.5419
H ×4 at 0.9896 0.1774 0.7843
H ×4 at 0.1315 0.3158 0.7894
C ×4 at 0.1520 0.8513 0.6185
C ×4 at 0.3024 0.3383 0.5409
C ×4 at 0.9482 0.3318 0.6645
N ×4 at 0.2580 0.7550 0.6883
N ×4 at 0.1463 0.0324 0.6289
N ×4 at 0.2461 0.2021 0.4772
N ×4 at 0.4494 0.3647 0.5802
N ×4 at 0.8125 0.2635 0.6130
N ×4 at 0.0235 0.2824 0.7570
Cl ×4 at 0.4591 0.1391 0.3411
O ×4 at 0.3231 0.0430 0.3277
O ×4 at 0.5477 0.1719 0.4454
O ×4 at 0.4128 0.3217 0.2947
O ×4 at 0.0553 0.7719 0.5445
O ×4 at 0.2227 0.4368 0.5640
O ×4 at 0.0031 0.4449 0.6293
Volume 518.1 Å³ per formula unit, formation energy -0.564 eV/atom

---

MnH12C2N2Cl4
Space group Cmce (No. 64), 84 atoms in the conventional cell
Cell: a = 7.148 Å, b = 19.214 Å, c = 7.205 Å
Mn ×4 at 0.5000 0.0000 0.0000
H ×8 at 0.5000 0.6110 0.8373
H ×16 at 0.3849 0.5896 0.0310
H ×8 at 0.5000 0.6917 0.1871
H ×16 at 0.3755 0.7135 0.9804
C ×8 at 0.5000 0.6890 0.0365
N ×8 at 0.5000 0.6150 0.9801
Cl ×8 at 0.7500 0.5128 0.2500
Cl ×8 at 0.5000 0.8714 0.0396
Volume 247.4 Å³ per formula unit, formation energy -0.638 eV/atom

---

MnH18C4N8Cl4O4
Space group P2_1/c (No. 14), 78 atoms in the conventional cell
Cell: a = 6.332 Å, b = 11.381 Å, c = 11.805 Å, β = 108.15 °
Mn ×2 at 0.5000 0.0000 0.0000
H ×4 at 0.7168 0.7825 0.9985
H ×4 at 0.8704 0.8855 0.9928
H ×4 at 0.7071 0.7112 0.7075
H ×4 at 0.6860 0.8224 0.8055
H ×4 at 0.6385 0.0070 0.7483
H ×4 at 0.7625 0.2677 0.6368
H ×4 at 0.7275 0.1944 0.7598
H ×4 at 0.8199 0.1576 0.4842
H ×4 at 0.7876 0.0033 0.4846
C ×4 at 0.7203 0.8772 0.6469
C ×4 at 0.7443 0.0900 0.6242
N ×4 at 0.6999 0.7980 0.7253
N ×4 at 0.7020 0.9929 0.6802
N ×4 at 0.7326 0.1925 0.6749
N ×4 at 0.7914 0.0828 0.5233
Cl ×4 at 0.2799 0.9988 0.7819
Cl ×4 at 0.7720 0.1416 0.9519
O ×4 at 0.7144 0.8623 0.9653
O ×4 at 0.7506 0.8535 0.5506
Volume 404.2 Å³ per formula unit, formation energy -0.668 eV/atom